Relaxed crystal structures (calculated, machine-learned potential, ±0.05 eV/atom)

### RbCrUO6
Space group P2_1/c (No. 14), 36 atoms in the conventional cell
Cell: a = 6.839 Å, b = 8.332 Å, c = 10.403 Å, β = 106.14 °
Rb ×4 at 0.9558 0.2386 0.6399; neighbours 11 O at 2.82–3.37 Å
U ×4 at 0.4845 0.5224 0.6779; neighbours 7 O at 1.81–2.35 Å
Cr ×4 at 0.6163 0.8563 0.5553; neighbours 5 O at 1.58–1.89 Å
O ×4 at 0.8502 0.8676 0.5636; neighbours 1 Cr at 1.58 Å, 3 Rb at 2.93–3.22 Å
O ×4 at 0.5858 0.7914 0.7154; neighbours 1 Cr at 1.82 Å, 2 U at 2.34 Å, 1 Rb at 3.11 Å
O ×4 at 0.2140 0.5649 0.6186; neighbours 1 U at 1.82 Å, 3 Rb at 3.09–3.37 Å
O ×4 at 0.7541 0.0198 0.2432; neighbours 1 U at 1.81 Å, 2 Rb at 2.82–2.95 Å
O ×4 at 0.5489 0.4370 0.1056; neighbours 2 Cr at 1.86–1.89 Å, 1 U at 2.35 Å, 1 Rb at 3.08 Å
O ×4 at 0.5298 0.6569 0.4928; neighbours 1 Cr at 1.82 Å, 2 U at 2.30–2.32 Å, 1 Rb at 3.34 Å
Volume 142.3 Å³ per formula unit, formation energy -2.654 eV/atom

### NaMg6Hf
Space group P-6m2 (No. 187), 8 atoms in the conventional cell
Cell: a = 6.449 Å, c = 5.098 Å
Na ×1 at 0.6667 0.3333 0.0000; neighbours 12 Mg at 3.18–3.23 Å
Hf ×1 at 0.3333 0.6667 0.5000; neighbours 12 Mg at 3.12–3.22 Å
Mg ×3 at 0.1717 0.3433 0.0000; neighbours 2 Hf at 3.12 Å, 8 Mg at 3.13–3.32 Å, 2 Na at 3.23 Å
Mg ×3 at 0.8373 0.6745 0.5000; neighbours 8 Mg at 3.15–3.30 Å, 2 Na at 3.18 Å, 2 Hf at 3.22 Å
Volume 183.6 Å³ per formula unit, formation energy 0.117 eV/atom
Same arrangement of atoms: SrMg6Nb, NaMg6Nb

### CH7N2O5P
Space group Pbca (No. 61), 128 atoms in the conventional cell
Cell: a = 7.594 Å, b = 8.965 Å, c = 16.787 Å
P ×8 at 0.2809 0.3110 0.8107; neighbours 4 O at 1.50–1.57 Å
H ×8 at 0.0138 0.3949 0.7982; neighbours 1 O at 0.99 Å
H ×8 at 0.8218 0.4146 0.0536; neighbours 1 N at 1.02 Å
H ×8 at 0.8204 0.5983 0.0174; neighbours 1 N at 1.01 Å
H ×8 at 0.5415 0.5062 0.8546; neighbours 1 N at 1.02 Å
H ×8 at 0.6540 0.6502 0.9018; neighbours 1 N at 1.01 Å
H ×8 at 0.2012 0.1018 0.7547; neighbours 1 O at 1.00 Å
H ×8 at 0.5338 0.2833 0.9151; neighbours 1 O at 1.04 Å
C ×8 at 0.6832 0.4477 0.9530; neighbours 1 O at 1.31 Å, 2 N at 1.31 Å
N ×8 at 0.7915 0.4895 0.0098; neighbours 2 H at 1.01 Å, 1 C at 1.31 Å
N ×8 at 0.6149 0.5427 0.9015; neighbours 2 H at 1.01 Å, 1 C at 1.32 Å
O ×8 at 0.0939 0.3604 0.8412; neighbours 1 H at 0.99 Å, 1 P at 1.57 Å
O ×8 at 0.3822 0.4414 0.7764; neighbours 1 P at 1.51 Å
O ×8 at 0.2521 0.2003 0.7398; neighbours 1 H at 1.00 Å, 1 P at 1.57 Å
O ×8 at 0.3694 0.2382 0.8808; neighbours 1 P at 1.50 Å
O ×8 at 0.6450 0.3058 0.9492; neighbours 1 H at 1.04 Å, 1 C at 1.31 Å
Volume 142.9 Å³ per formula unit, formation energy -1.130 eV/atom

### Li8Co5O10
Space group C2/m (No. 12), 46 atoms in the conventional cell
Cell: a = 9.736 Å, b = 3.563 Å, c = 13.806 Å, β = 106.60 °
Li ×4 at 0.2109 0.0000 0.9373; neighbours 4 O at 1.91–2.05 Å
Li ×4 at 0.2799 0.5000 0.8451; neighbours 4 O at 1.89–2.00 Å
Li ×4 at 0.2789 0.5000 0.6677; neighbours 4 O at 1.88–2.02 Å
Li ×4 at 0.2105 0.0000 0.5466; neighbours 4 O at 1.91–2.03 Å
Co ×4 at 0.0015 0.5000 0.3995; neighbours 4 O at 1.82–1.90 Å
Co ×4 at 0.0030 0.5000 0.2016; neighbours 4 O at 1.82–1.89 Å
Co ×2 at 0.5000 0.0000 0.0000; neighbours 4 O at 1.85–1.92 Å
O ×4 at 0.1259 0.5000 0.7255; neighbours 2 Co at 1.82 Å, 2 Li at 1.88 Å
O ×4 at 0.8622 0.5000 0.0751; neighbours 2 Co at 1.89–1.92 Å, 4 Li at 1.91–2.05 Å
O ×4 at 0.3658 0.0000 0.8744; neighbours 2 Co at 1.85–1.87 Å, 3 Li at 1.94–1.96 Å
O ×4 at 0.1382 0.5000 0.5285; neighbours 2 Co at 1.89 Å, 4 Li at 1.91–2.03 Å
O ×4 at 0.8635 0.5000 0.6716; neighbours 2 Co at 1.85 Å, 3 Li at 1.93–1.96 Å
Volume 229.5 Å³ per formula unit, formation energy -1.637 eV/atom

### Cs2AgIrF6
Space group Fm-3m (No. 225), 40 atoms in the conventional cell
Cell: a = 8.864 Å
Cs ×8 at 0.2500 0.7500 0.7500; neighbours 12 F at 3.14 Å
Ag ×4 at 0.0000 0.0000 0.0000; neighbours 6 F at 2.42 Å
Ir ×4 at 0.0000 0.5000 0.0000; neighbours 6 F at 2.01 Å
F ×24 at 0.7273 0.0000 0.0000; neighbours 1 Ir at 2.01 Å, 1 Ag at 2.42 Å, 4 Cs at 3.14 Å
Volume 174.1 Å³ per formula unit, formation energy -2.126 eV/atom
Same arrangement of atoms: Ba2LaPaO6, Rb2LiBiBr6, K2NaMoI6, Ba2ZnReO6

### RbLuS2O9
Space group P2_1/c (No. 14), 52 atoms in the conventional cell
Cell: a = 9.917 Å, b = 8.348 Å, c = 10.326 Å, β = 118.73 °
Rb ×4 at 0.7628 0.7409 0.2574; neighbours 12 O at 2.88–3.60 Å
Lu ×4 at 0.2661 0.6429 0.5001; neighbours 8 O at 2.20–2.53 Å
S ×4 at 0.4647 0.8192 0.8597; neighbours 4 O at 1.46–1.48 Å
S ×4 at 0.0275 0.8405 0.1629; neighbours 4 O at 1.44–1.49 Å
O ×4 at 0.0489 0.2056 0.4309; neighbours 1 S at 1.44 Å, 2 Rb at 2.88–3.29 Å
O ×4 at 0.4507 0.7132 0.7413; neighbours 1 S at 1.46 Å, 1 Lu at 2.35 Å, 1 Rb at 3.04 Å
O ×4 at 0.0995 0.7971 0.3217; neighbours 1 S at 1.49 Å, 1 Lu at 2.20 Å, 1 Rb at 3.11 Å
O ×4 at 0.1505 0.5957 0.6344; neighbours 1 S at 1.48 Å, 1 Lu at 2.22 Å, 1 Rb at 2.99 Å
O ×4 at 0.2711 0.9412 0.5446; neighbours 1 Lu at 2.53 Å, 1 Rb at 3.46 Å
O ×4 at 0.4682 0.7286 0.9846; neighbours 1 S at 1.48 Å, 1 Lu at 2.35 Å, 1 Rb at 2.93 Å
O ×4 at 0.3313 0.9279 0.8115; neighbours 1 S at 1.48 Å, 1 Lu at 2.40 Å, 1 Rb at 2.90 Å
O ×4 at 0.6088 0.9108 0.9119; neighbours 1 S at 1.48 Å, 1 Lu at 2.24 Å, 2 Rb at 2.97–3.44 Å
O ×4 at 0.0812 0.4707 0.3572; neighbours 1 S at 1.47 Å, 1 Lu at 2.24 Å, 2 Rb at 3.04–3.60 Å
Volume 187.4 Å³ per formula unit, formation energy -1.969 eV/atom

Crystal structures of U6Rh20P13 (±7 meV/atom)

A) P-3, 586.4 Å³ per formula unit, relative energy 0 meV/atom; a = 13.260 Å, c = 3.851 Å
   U: 6 P at 2.94–3.04 Å, 10 Rh at 3.02–3.35 Å, 4 U at 3.85–4.03 Å
   P: 5 to 7 Rh at 2.29–2.53 Å, 0 to 4 U at 2.94–3.04 Å
   Rh: 3 to 4 P at 2.29–2.53 Å, 1 to 6 U at 3.02–3.35 Å, 0 to 7 Rh at 2.74–2.88 Å

B) P-6, 586.0 Å³ per formula unit, relative energy 6 meV/atom; a = 13.283 Å, c = 3.835 Å
   U: 6 P at 2.93–3.04 Å, 10 Rh at 3.01–3.42 Å, 4 U at 3.84–4.04 Å
   P: 5 to 9 Rh at 2.23–2.81 Å, 0 to 4 U at 2.93–3.04 Å
   Rh: 3 to 5 P at 2.23–2.81 Å, 0 to 7 Rh at 2.73–2.88 Å, 1 to 6 U at 3.01–3.42 Å

Mixtures of solids and their lowest-energy products at 0 K

US3 + ZrS2 ⟶ US2 + ZrS3   -26 ± 15 kJ/mol
IrSe2 + Li2Se: no products of lower energy found
NiBr2 + PmBr3: no products of lower energy found
2 As2Se3 + 3 Th ⟶ 4 As + 3 ThSe2   -1620 ± 50 kJ/mol
GdN + Li3N: no products of lower energy found
PdF4 + NiF2: no products of lower energy found
TlBr3 + CdBr2: no products of lower energy found
ErI3 + 3 Na ⟶ Er + 3 NaI   -289 ± 13 kJ/mol

Crystal structures of USO6

a) Pnma, 108.6 Å³ per formula unit, relative energy 163 meV/atom
   U: 8 O at 1.92–2.56 Å
   S: 4 O at 1.44–1.49 Å
   O: 2 U at 1.92–2.34 Å
   O: 1 S at 1.44 Å, 1 U at 2.56 Å
   O: 1 S at 1.46 Å, 1 U at 2.34 Å
   O: 1 S at 1.49 Å, 1 U at 2.23 Å

b) P2_1/c, 120.0 Å³ per formula unit, relative energy 0 meV/atom
   U: 7 O at 1.76–2.50 Å
   S: 4 O at 1.46 Å
   O: 1 U at 1.76 Å
   O: 2 U at 1.81–2.50 Å
   O: 1 S at 1.47 Å, 1 U at 2.34 Å
   O: 1 S at 1.46 Å, 1 U at 2.31 Å
   O: 1 S at 1.46 Å, 1 U at 2.34 Å
   O: 1 S at 1.47 Å, 1 U at 2.34 Å

Mixtures of solids and their lowest-energy products at 0 K

US3 + IrS2: no products of lower energy found
WCl4 + 2 PbCl4 -> Cl2 + 2 PbCl2 + WCl6   -171 ± 30 kJ/mol
La2S3 + Cs -> LaS + CsLaS2   -93 ± 20 kJ/mol
Hg2I2 + InI3: no products of lower energy found
GaI3 + MgI2: no products of lower energy found
Li3N + Nd -> 3 Li + NdN   -137 ± 40 kJ/mol
NdBr3 + Fe: no products of lower energy found
HoI3 + ZnI2: no products of lower energy found
MgBr2 + Ti: no products of lower energy found
24 PaCl5 + 20 U -> 9 Pa + 15 PaCl4 + 20 UCl3   -5226 ± 80 kJ/mol

Crystal structures of U2PS (±0.6 kcal/mol)

A) P4/mmm, 85.6 Å³ per formula unit, relative energy 0.1 kcal/mol; a = 3.927 Å, c = 5.553 Å
   U (0.000, 0.000, 0.500): 2 P at 2.78 Å, 4 S at 2.78 Å
   U (0.500, 0.500, 0.000): 2 S at 2.78 Å, 4 P at 2.78 Å
   P (0.000, 0.000, 0.000): 6 U at 2.78 Å
   S (0.500, 0.500, 0.500): 6 U at 2.78 Å

B) R-3m, 85.6 Å³ per formula unit, relative energy 0.1 kcal/mol; a = 3.940 Å, c = 19.110 Å
   U (0.667, 0.333, 0.584): 3 P at 2.77 Å, 3 S at 2.78 Å
   P (0.333, 0.667, 0.667): 6 U at 2.77 Å
   S (0.000, 0.000, 0.500): 6 U at 2.78 Å

C) I4_1/amd, 85.7 Å³ per formula unit, relative energy 0.0 kcal/mol; a = 5.552 Å, c = 11.115 Å; origin choice 2
   U (0.000, 0.750, 0.875): 3 P at 2.77 Å, 3 S at 2.78 Å
   P (0.000, 0.750, 0.625): 6 U at 2.77 Å
   S (0.500, 0.750, 0.375): 6 U at 2.78 Å